## Crystal structures (computed, from a machine-learned potential, ±5 kJ/mol per atom)

CsCdCeSe3
Space group Cmcm (No. 63), 24 atoms in the conventional cell
Cell: a = 4.365 Å, b = 15.662 Å, c = 11.374 Å
Cs ×4 at 0.5000 0.2571 0.2500; neighbours 8 Se at 3.59–3.92 Å
Ce ×4 at 0.0000 0.5000 0.0000; neighbours 6 Se at 2.98–3.00 Å
Cd ×4 at 0.0000 0.0399 0.2500; neighbours 4 Se at 2.60–2.70 Å
Se ×4 at 0.0000 0.4388 0.2500; neighbours 2 Cd at 2.70 Å, 2 Ce at 3.00 Å, 2 Cs at 3.59 Å
Se ×8 at 0.0000 0.1240 0.4469; neighbours 1 Cd at 2.60 Å, 2 Ce at 2.98 Å, 3 Cs at 3.76–3.92 Å
Volume 194.4 Å³ per formula unit, formation energy -937 kJ/mol

CeCuCd2
Space group F-43m (No. 216), 16 atoms in the conventional cell
Cell: a = 7.007 Å
Ce ×4 at 0.0000 0.0000 0.0000; neighbours 4 Cu at 3.03 Å, 10 Cd at 3.03–3.50 Å, 12 Ce at 4.95 Å
Cd ×4 at 0.7500 0.7500 0.2500; neighbours 4 Ce at 3.03 Å, 4 Cd at 3.03 Å
Cd ×4 at 0.0000 0.5000 0.0000; neighbours 4 Cu at 3.03 Å, 4 Cd at 3.03 Å, 6 Ce at 3.50 Å
Cu ×4 at 0.7500 0.7500 0.7500; neighbours 4 Cd at 3.03 Å, 4 Ce at 3.03 Å
Volume 86.0 Å³ per formula unit, formation energy -92 kJ/mol